## Crystal structures (computed, from a machine-learned potential, ±0.05 eV per atom)

### HfVGe
Space group P4/nmm (No. 129), 6 atoms in the conventional cell, origin choice 2
Cell: a = 3.693 Å, c = 7.230 Å
Hf ×2 at 0.7500 0.7500 0.3617
V ×2 at 0.7500 0.2500 0.0000
Ge ×2 at 0.7500 0.7500 0.7499
Volume 49.3 Å³ per formula unit, formation energy -2.14 eV per formula unit

### Hg3Ge
Space group P-1 (No. 2), 8 atoms in the conventional cell
Cell: a = 5.669 Å, b = 5.737 Å, c = 6.483 Å, α = 114.20 °, β = 92.92 °, γ = 105.37 °
Hg ×2 at 0.3938 0.6446 0.7890
Hg ×2 at 0.0605 0.1237 0.7625
Hg ×2 at 0.8669 0.5741 0.7118
Ge ×2 at 0.4484 0.8926 0.2798
Volume 91.2 Å³ per formula unit, formation energy 0.58 eV per formula unit